Mixtures of solids and their lowest-energy products at 0 K (computed, machine-learned potential)

3 WCl4 + 4 Nd = 3 W + 4 NdCl3   -657 ± 9 kcal/mol
CdF2 + Cu: no products of lower energy found
3 SnSe + 2 Lu = 3 Sn + Lu2Se3   -176 ± 7 kcal/mol
PdCl2 + 2 K = Pd + 2 KCl   -166 ± 2 kcal/mol
TiTe2 + 2 Mg = Ti + 2 MgTe   -44 ± 4 kcal/mol
Dy2Se3 + BeSe: no products of lower energy found
HfBr4 + Os: no products of lower energy found
3 Cs2O + Fe = 2 Cs + Cs4FeO3   -21 ± 5 kcal/mol